Relaxed crystal structure (calculated, ±0.03 eV/atom)

MgSiO3
Space group C2/c (No. 15), 40 atoms in the conventional cell
Cell: a = 9.635 Å, b = 10.810 Å, c = 5.583 Å, β = 112.34 °
Mg ×4 at 0.5000 0.4770 0.7500; neighbours 6 O at 2.00–2.13 Å
Mg ×4 at 0.5000 0.7600 0.7500; neighbours 2 O at 2.00 Å
Si ×8 at 0.7468 0.9094 0.8547; neighbours 3 O at 1.70–1.72 Å
O ×8 at 0.4600 0.8666 0.3109; neighbours 1 O at 1.21 Å
O ×8 at 0.7617 0.9888 0.6001; neighbours 2 Si at 1.71 Å, 1 Mg at 2.13 Å
O ×8 at 0.4328 0.3747 0.9841; neighbours 1 Si at 1.70 Å, 3 Mg at 2.00–2.11 Å
Volume 67.2 Å³ per formula unit, formation energy -1.912 eV/atom


Isostructural MgLSi2, L = La, Ce, Pr and Nd, I4_1/amd (No. 141) (±1.2 kcal/mol per atom)

compound  a (Å)  c (Å)   volume per formula unit (Å³)  formation energy (kcal/mol)
MgLaSi2   4.291  36.856  84.8                          -55
MgCeSi2   4.224  36.675  81.8                          -56
MgPrSi2   4.225  36.668  81.8                          -55
MgNdSi2   4.207  36.615  81.0                          -53